# Crystal structures of AgC8N4S4Cl (computed, machine-learned potential, ±3 kcal/mol)

1) P1, 335.3 Å³ per formula unit, relative energy 0.0 kcal/mol; a = 4.385 Å, b = 9.340 Å, c = 9.575 Å, α = 61.2 °, β = 80.9 °, γ = 77.8 °
   Ag: 4 N at 2.17–2.44 Å
   C: 0 to 1 N at 1.16 Å, 1 C at 1.39–1.46 Å, 0 to 2 S at 1.71–1.85 Å, 0 to 1 Cl at 1.79 Å
   S: 2 C at 1.71–1.85 Å
   N: 1 C at 1.16 Å, 1 Ag at 2.17–2.44 Å
   Cl: 1 C at 1.79 Å

2) P1, 309.1 Å³ per formula unit, relative energy 48.5 kcal/mol; a = 3.277 Å, b = 7.838 Å, c = 12.595 Å, α = 104.9 °, β = 95.0 °, γ = 95.3 °
   Ag: 2 S at 2.39 Å
   C: 0 to 1 N at 1.16–1.25 Å, 1 to 2 C at 1.29–1.43 Å, 0 to 1 S at 1.52–1.71 Å
   S: 1 C at 1.52–1.71 Å, 0 to 1 Ag at 2.39 Å
   N: 1 C at 1.16–1.25 Å, 0 to 1 Cl at 1.78 Å
   Cl: 1 N at 1.78 Å

---

# Mixtures of solids and their lowest-energy products at 0 K

AgCl + Cu = Ag + CuCl   -0.09 ± 0.06 eV
Ge3N4 + ErN: no products of lower energy found
CaTe + Ag: no products of lower energy found
K2O + Au2O3 = 2 KAuO2   -3.10 ± 0.13 eV

---

# Relaxed crystal structures (±0.03 eV per atom)

### Ag6Mo2ClO7F3
Space group P3m1 (No. 156), 19 atoms in the conventional cell
Cell: a = 7.445 Å, c = 5.890 Å
Ag ×3 at 0.1597 0.8403 0.1927; neighbours 3 O at 2.32–2.45 Å, 2 F at 2.45 Å, 1 Cl at 2.71 Å
Ag ×3 at 0.8282 0.1718 0.7276; neighbours 4 O at 2.34–2.55 Å, 1 Cl at 2.62 Å
Mo ×1 at 0.6667 0.3333 0.2400; neighbours 4 O at 1.77–1.80 Å
Mo ×1 at 0.3333 0.6667 0.6856; neighbours 3 O at 1.76 Å, 3 F at 2.08 Å
Cl ×1 at 0.0000 0.0000 0.4906; neighbours 6 Ag at 2.62–2.71 Å
O ×3 at 0.2100 0.7900 0.8140; neighbours 1 Mo at 1.76 Å, 3 Ag at 2.32–2.55 Å
O ×3 at 0.7936 0.2064 0.1263; neighbours 1 Mo at 1.77 Å, 3 Ag at 2.39–2.45 Å
O ×1 at 0.6667 0.3333 0.5452; neighbours 1 Mo at 1.80 Å, 3 Ag at 2.34 Å
F ×3 at 0.1014 0.5507 0.4392; neighbours 1 Mo at 2.08 Å, 2 Ag at 2.45 Å
Volume 282.7 Å³ per formula unit, formation energy -25.21 eV per formula unit

### AgPb2Cl3OF
Space group P1 (No. 1), 32 atoms in the conventional cell
Cell: a = 9.760 Å, b = 9.866 Å, c = 9.871 Å, α = 117.83 °, β = 118.58 °, γ = 92.44 °
Ag ×1 at 0.9998 0.4898 0.7435; neighbours 6 Cl at 2.48–2.94 Å
Ag ×1 at 0.4978 0.0130 0.2447; neighbours 6 Cl at 2.53–3.07 Å
Ag ×1 at 0.5018 0.4973 0.7529; neighbours 6 Cl at 2.36–3.00 Å
Ag ×1 at 0.4979 0.5108 0.2478; neighbours 6 Cl at 2.52–2.97 Å
Pb ×1 at 0.8789 0.6461 0.2880; neighbours 1 O at 2.26 Å, 2 F at 2.47 Å, 4 Cl at 2.79–3.52 Å
Pb ×1 at 0.1399 0.1273 0.6858; neighbours 1 O at 2.31 Å, 2 F at 2.33–2.39 Å, 4 Cl at 3.00–3.46 Å
Pb ×1 at 0.2145 0.8532 0.3083; neighbours 2 O at 2.28–2.35 Å, 1 F at 2.58 Å, 4 Cl at 2.89–3.35 Å
Pb ×1 at 0.3530 0.8357 0.7400; neighbours 2 O at 2.25–2.35 Å, 1 F at 2.52 Å, 5 Cl at 2.99–3.47 Å
Pb ×1 at 0.1570 0.2901 0.1911; neighbours 2 O at 2.29–2.33 Å, 1 F at 2.54 Å, 5 Cl at 2.95–3.40 Å
Pb ×1 at 0.8747 0.8457 0.7709; neighbours 2 O at 2.26–2.35 Å, 1 F at 2.54 Å, 4 Cl at 2.80–3.33 Å
Pb ×1 at 0.8362 0.1139 0.2131; neighbours 1 O at 2.28 Å, 2 F at 2.41 Å, 4 Cl at 2.76–3.52 Å
Pb ×1 at 0.7085 0.1843 0.8044; neighbours 1 O at 2.28 Å, 2 F at 2.38–2.46 Å, 5 Cl at 2.99–3.36 Å
Cl ×1 at 0.5015 0.6021 0.5818; neighbours 2 Ag at 2.36–2.97 Å, 3 Pb at 2.99–3.36 Å
Cl ×1 at 0.8202 0.2032 0.5633; neighbours 2 Ag at 2.48–2.80 Å, 3 Pb at 3.03–3.23 Å
Cl ×1 at 0.3653 0.1558 0.0444; neighbours 2 Ag at 2.81–2.92 Å, 3 Pb at 3.00–3.13 Å
Cl ×1 at 0.7954 0.5570 0.8939; neighbours 2 Ag at 2.40–2.94 Å, 2 Pb at 3.21–3.32 Å
Cl ×1 at 0.7796 0.4901 0.4160; neighbours 2 Ag at 2.52–2.90 Å, 3 Pb at 2.79–3.52 Å
Cl ×1 at 0.3967 0.1752 0.4421; neighbours 2 Ag at 2.53–2.86 Å, 3 Pb at 2.89–3.36 Å
Cl ×1 at 0.5039 0.4027 0.9337; neighbours 2 Ag at 2.36–2.80 Å, 3 Pb at 3.24–3.26 Å
Cl ×1 at 0.1691 0.7809 0.9200; neighbours 2 Ag at 2.49–2.91 Å, 3 Pb at 2.80–3.35 Å
Cl ×1 at 0.5545 0.8506 0.4579; neighbours 2 Ag at 2.85–3.07 Å, 3 Pb at 2.92–3.20 Å
Cl ×1 at 0.2075 0.4381 0.6061; neighbours 2 Ag at 2.40–2.88 Å, 3 Pb at 3.40–3.52 Å
Cl ×1 at 0.2004 0.4878 0.0552; neighbours 2 Ag at 2.52–2.76 Å, 3 Pb at 2.95–3.46 Å
Cl ×1 at 0.6223 0.8300 0.0911; neighbours 2 Ag at 2.53–3.00 Å, 3 Pb at 2.76–3.52 Å
O ×1 at 0.2969 0.9790 0.6096; neighbours 3 Pb at 2.25–2.31 Å
O ×1 at 0.1556 0.7121 0.4216; neighbours 3 Pb at 2.26–2.35 Å
O ×1 at 0.9418 0.1147 0.8865; neighbours 3 Pb at 2.26–2.29 Å
O ×1 at 0.9830 0.0438 0.0834; neighbours 3 Pb at 2.28–2.35 Å
F ×1 at 0.9946 0.8802 0.6060; neighbours 3 Pb at 2.33–2.54 Å
F ×1 at 0.0096 0.9918 0.3593; neighbours 3 Pb at 2.39–2.58 Å
F ×1 at 0.6380 0.0223 0.8947; neighbours 3 Pb at 2.38–2.52 Å
F ×1 at 0.9042 0.3751 0.1429; neighbours 3 Pb at 2.46–2.54 Å
Volume 173.4 Å³ per formula unit, formation energy -8.60 eV per formula unit

### K2AgGaCl6
Space group Fm-3m (No. 225), 40 atoms in the conventional cell
Cell: a = 9.999 Å
K ×8 at 0.7500 0.2500 0.2500; neighbours 12 Cl at 3.54 Å
Ga ×4 at 0.0000 0.5000 0.5000; neighbours 6 Cl at 2.35 Å
Ag ×4 at 0.5000 0.5000 0.5000; neighbours 6 Cl at 2.65 Å
Cl ×24 at 0.7347 0.0000 0.5000; neighbours 1 Ga at 2.35 Å, 1 Ag at 2.65 Å, 4 K at 3.54 Å
Volume 249.9 Å³ per formula unit, formation energy -15.73 eV per formula unit

### Rb2AgGdCl6
Space group Fm-3m (No. 225), 40 atoms in the conventional cell
Cell: a = 10.617 Å
Rb ×8 at 0.2500 0.7500 0.7500; neighbours 12 Cl at 3.75 Å
Gd ×4 at 0.0000 0.0000 0.5000; neighbours 6 Cl at 2.63 Å
Ag ×4 at 0.5000 0.0000 0.5000; neighbours 6 Cl at 2.68 Å
Cl ×24 at 0.2478 0.0000 0.5000; neighbours 1 Gd at 2.63 Å, 1 Ag at 2.68 Å, 4 Rb at 3.75 Å
Volume 299.2 Å³ per formula unit, formation energy -21.00 eV per formula unit

---

# Reactions of solids, 0 K

4 AgCl + HfBr4 ⟶ 4 AgBr + HfCl4   -160 ± 9 kJ/mol
2 Nd2Te3 + 3 HfS2 ⟶ 2 Nd2S3 + 3 HfTe2   12 ± 60 kJ/mol
2 CaS + HfTe2 ⟶ 2 CaTe + HfS2   -9 ± 20 kJ/mol

---

# Crystal structures of Ag4MgCo4O8 (±11 kJ/mol)

1) Cm, 190.6 Å³ per formula unit, relative energy 6.0 kJ/mol; a = 5.027 Å, b = 2.903 Å, c = 26.130 Å, β = 90.1 °
   Mg: 3 O at 1.95 Å
   Co: 6 O at 1.92–2.27 Å
   Ag: 1 to 2 O at 2.07–2.20 Å
   O: 3 Co at 1.92–2.27 Å, 0 to 1 Ag at 2.07–2.20 Å, 0 to 3 Mg at 1.95 Å
2) Cm, 194.8 Å³ per formula unit, relative energy 0.0 kJ/mol; a = 5.058 Å, b = 2.920 Å, c = 26.375 Å, β = 90.1 °
   Mg: 3 O at 1.89 Å
   Co: 4 to 6 O at 1.91–1.93 Å
   Ag: 1 to 2 O at 2.07–2.21 Å
   O: 1 to 3 Co at 1.91–1.93 Å, 0 to 1 Ag at 2.07–2.21 Å, 0 to 3 Mg at 1.89 Å
3) Cm, 190.5 Å³ per formula unit, relative energy 26.2 kJ/mol; a = 5.016 Å, b = 2.894 Å, c = 26.243 Å, β = 90.3 °
   Mg: 3 O at 1.97 Å
   Co: 6 O at 1.92–2.32 Å
   Ag: 1 to 2 O at 2.07–2.20 Å
   O: 0 to 3 Mg at 1.97 Å, 3 Co at 1.92–2.32 Å, 0 to 1 Ag at 2.07–2.20 Å
4) P3m1, 190.6 Å³ per formula unit, relative energy 6.0 kJ/mol; a = 2.902 Å, c = 26.128 Å
   Mg: 3 O at 1.95 Å
   Co: 6 O at 1.92–2.27 Å
   Ag: 1 to 2 O at 2.07–2.20 Å
   O: 3 Co at 1.92–2.27 Å, 0 to 1 Ag at 2.07–2.20 Å, 0 to 3 Mg at 1.95 Å

---

# Crystal structures of AgCoO2 (±0.6 kcal/mol)

a) R-3m, 43.0 Å³ per formula unit, relative energy 0.0 kcal/mol; a = 2.858 Å, c = 18.245 Å
   Co (0.667, 0.333, 0.833): 6 O at 1.91 Å
   Ag (0.333, 0.667, 0.667): 2 O at 2.09 Å
   O (0.333, 0.667, 0.781): 3 Co at 1.91 Å, 1 Ag at 2.09 Å
b) P6_3/mmc, 43.0 Å³ per formula unit, relative energy 0.0 kcal/mol; a = 2.859 Å, c = 12.164 Å
   Co (0.000, 0.000, 0.000): 6 O at 1.91 Å
   Ag (0.667, 0.333, 0.750): 2 O at 2.09 Å
   O (0.667, 0.333, 0.579): 3 Co at 1.91 Å, 1 Ag at 2.09 Å